## Crystal structure (calculated, ±0.05 eV/atom)

### Ca2GaSn
Space group Amm2 (No. 38), 8 atoms in the conventional cell
Cell: a = 4.327 Å, b = 4.579 Å, c = 11.302 Å
Ca ×2 at 0.5000 0.0000 0.6415; neighbours 3 Ga at 3.18–3.37 Å, 4 Sn at 3.24 Å, 8 Ca at 3.83–4.33 Å
Ca ×2 at 0.0000 0.5000 0.8617; neighbours 4 Ga at 3.22 Å, 3 Sn at 3.25–3.32 Å, 8 Ca at 3.83–4.33 Å
Ga ×2 at 0.5000 0.0000 0.9226; neighbours 2 Sn at 2.76 Å, 7 Ca at 3.18–3.37 Å
Sn ×2 at 0.0000 0.5000 0.5741; neighbours 2 Ga at 2.76 Å, 7 Ca at 3.24–3.32 Å
Volume 112.0 Å³ per formula unit, formation energy -0.627 eV/atom